# Relaxed crystal structure (calculated, from a machine-learned potential, ±0.03 eV per atom)

### CoPO4
Space group C2/c (No. 15), 96 atoms in the conventional cell
Cell: a = 17.783 Å, b = 4.783 Å, c = 15.001 Å, β = 119.54 °
Co ×8 at 0.1024 0.3077 0.9775
Co ×4 at 0.2500 0.7500 0.0000
Co ×4 at 0.0000 0.6528 0.2500
P ×8 at 0.2081 0.2619 0.8544
P ×8 at 0.0215 0.8081 0.6260
O ×8 at 0.7505 0.4475 0.1018
O ×8 at 0.4215 0.2845 0.9238
O ×8 at 0.9303 0.6917 0.5523
O ×8 at 0.7248 0.9355 0.0547
O ×8 at 0.0613 0.6470 0.7260
O ×8 at 0.0097 0.8779 0.1406
O ×8 at 0.8766 0.7642 0.1361
O ×8 at 0.6939 0.3085 0.2532
Volume 69.4 Å³ per formula unit, formation energy -10.65 eV per formula unit

---

### CoP2O4
Space group Pmma (No. 51), 14 atoms in the conventional cell
Cell: a = 6.385 Å, b = 5.333 Å, c = 7.795 Å
Co ×2 at 0.0000 0.0000 0.0000; neighbours 6 O at 1.99–2.16 Å
P ×2 at 0.2500 0.0000 0.3596; neighbours 2 O at 1.51 Å
P ×2 at 0.2500 0.5000 0.8504; neighbours 2 O at 1.52 Å
O ×4 at 0.5530 0.0000 0.7483; neighbours 1 P at 1.51 Å, 1 Co at 1.99 Å
O ×4 at 0.2500 0.2683 0.9638; neighbours 1 P at 1.52 Å, 2 Co at 2.16 Å
Volume 132.7 Å³ per formula unit, formation energy -10.86 eV per formula unit